## Crystal structure (computed, ±0.7 kcal/mol per atom)

Li2NiO2F
Space group Cc (No. 9), 48 atoms in the conventional cell
Cell: a = 8.053 Å, b = 5.765 Å, c = 9.434 Å, β = 114.57 °
Li ×4 at 0.3640 0.6270 0.9920; neighbours 4 O at 1.97–2.14 Å, 2 F at 2.06–2.14 Å
Li ×4 at 0.0440 0.3837 0.8363; neighbours 2 F at 1.92–1.95 Å, 4 O at 2.12–2.18 Å
Li ×4 at 0.7179 0.1204 0.6691; neighbours 4 O at 1.93–2.22 Å, 2 F at 1.94–2.14 Å
Li ×4 at 0.8793 0.3540 0.4949; neighbours 4 O at 1.97–2.10 Å, 2 F at 2.08 Å
Ni ×4 at 0.0423 0.8866 0.8345; neighbours 4 O at 1.87–1.89 Å, 2 F at 2.11–2.16 Å
Ni ×4 at 0.2032 0.1293 0.6725; neighbours 4 O at 1.85–1.97 Å, 2 F at 2.03–2.21 Å
O ×4 at 0.7705 0.4012 0.8244; neighbours 2 Ni at 1.85–1.88 Å, 4 Li at 2.04–2.16 Å
O ×4 at 0.3066 0.3804 0.8260; neighbours 2 Ni at 1.87–1.97 Å, 4 Li at 1.93–2.16 Å
O ×4 at 0.9728 0.1059 0.6741; neighbours 2 Ni at 1.87 Å, 4 Li at 2.04–2.12 Å
O ×4 at 0.1257 0.3281 0.5002; neighbours 2 Ni at 1.87 Å, 4 Li at 1.97–2.22 Å
F ×4 at 0.9510 0.6083 0.6660; neighbours 4 Li at 1.95–2.14 Å, 2 Ni at 2.03–2.16 Å
F ×4 at 0.6230 0.3432 0.5005; neighbours 4 Li at 1.92–2.09 Å, 2 Ni at 2.11–2.21 Å
Volume 49.8 Å³ per formula unit, formation energy -275 kcal/mol

## Crystal structures (±0.05 eV/atom)

### Fe11Ti9O30
Space group P1 (No. 1), 50 atoms in the conventional cell
Cell: a = 5.089 Å, b = 5.454 Å, c = 21.001 Å, α = 85.49 °, β = 89.85 °, γ = 62.46 °
Ti ×1 at 0.8064 0.4210 0.9724
Ti ×1 at 0.4037 0.2153 0.7721
Ti ×1 at 0.0941 0.8146 0.8742
Ti ×1 at 0.7092 0.5907 0.5281
Ti ×1 at 0.7086 0.6168 0.6692
Ti ×1 at 0.3030 0.3793 0.3301
Ti ×1 at 0.2991 0.4092 0.4710
Ti ×1 at 0.1801 0.6085 0.1726
Ti ×1 at 0.8968 0.1776 0.1281
Fe ×1 at 0.5194 0.0005 0.9283
Fe ×1 at 0.1093 0.8029 0.7291
Fe ×1 at 0.0062 0.0044 0.5721
Fe ×1 at 0.7991 0.4024 0.8263
Fe ×1 at 0.5972 0.8012 0.3701
Fe ×1 at 0.4114 0.2004 0.6303
Fe ×1 at 0.0023 0.9948 0.4273
Fe ×1 at 0.8823 0.1995 0.2726
Fe ×1 at 0.5820 0.7906 0.2289
Fe ×1 at 0.4807 0.0032 0.0715
Fe ×1 at 0.2053 0.5906 0.0290
O ×1 at 0.8024 0.1721 0.9105
O ×1 at 0.2840 0.0913 0.8441
O ×1 at 0.2066 0.2435 0.9915
O ×1 at 0.3425 0.5761 0.8116
O ×1 at 0.3519 0.6834 0.9428
O ×1 at 0.3771 0.9696 0.7152
O ×1 at 0.8660 0.6382 0.8893
O ×1 at 0.8583 0.9041 0.6527
O ×1 at 0.8165 0.0406 0.7882
O ×1 at 0.9662 0.3778 0.6143
O ×1 at 0.9580 0.4970 0.7447
O ×1 at 0.9614 0.7495 0.5079
O ×1 at 0.4542 0.4615 0.6928
O ×1 at 0.4679 0.6926 0.4547
O ×1 at 0.4638 0.8189 0.5886
O ×1 at 0.5476 0.1796 0.4125
O ×1 at 0.5454 0.3122 0.5444
O ×1 at 0.5481 0.5447 0.3076
O ×1 at 0.0494 0.2490 0.4929
O ×1 at 0.0653 0.4888 0.2505
O ×1 at 0.0535 0.6178 0.3875
O ×1 at 0.1357 0.9598 0.2097
O ×1 at 0.1354 0.1075 0.3472
O ×1 at 0.1345 0.3615 0.1195
O ×1 at 0.6273 0.0379 0.2925
O ×1 at 0.6780 0.2964 0.0490
O ×1 at 0.6031 0.4236 0.1834
O ×1 at 0.7554 0.7551 0.0069
O ×1 at 0.7411 0.8945 0.1504
O ×1 at 0.2069 0.8320 0.0941
Volume 514.9 Å³ per formula unit, formation energy -2.463 eV/atom

### LiGaO2
Space group Pna2_1 (No. 33), 16 atoms in the conventional cell
Cell: a = 5.382 Å, b = 6.331 Å, c = 4.989 Å
Li ×4 at 0.5820 0.8758 0.9999
Ga ×4 at 0.5829 0.3739 0.0042
O ×4 at 0.0699 0.1132 0.3742
O ×4 at 0.4088 0.1376 0.8949
Volume 42.5 Å³ per formula unit, formation energy -2.369 eV/atom

### NaCoO2
Space group P2_1/m (No. 11), 16 atoms in the conventional cell
Cell: a = 7.707 Å, b = 2.824 Å, c = 7.723 Å, β = 106.93 °
Na ×2 at 0.9233 0.7500 0.8119
Na ×2 at 0.4424 0.7500 0.3187
Co ×2 at 0.7200 0.7500 0.1007
Co ×2 at 0.8278 0.2500 0.4478
O ×2 at 0.3630 0.7500 0.7803
O ×2 at 0.9451 0.7500 0.3522
O ×2 at 0.2154 0.7500 0.0279
O ×2 at 0.7176 0.7500 0.5416
Volume 40.2 Å³ per formula unit, formation energy -1.470 eV/atom

### EuAu2Bi
Space group Fm-3m (No. 225), 16 atoms in the conventional cell
Cell: a = 7.216 Å
Eu ×4 at 0.0000 0.0000 0.5000
Bi ×4 at 0.0000 0.0000 0.0000
Au ×8 at 0.7500 0.2500 0.2500
Volume 93.9 Å³ per formula unit, formation energy -0.476 eV/atom
Same arrangement of atoms: EuHg2Pb, NaSrAu2, MgScHg2, TmScZn2